# Crystal structures (calculated, machine-learned potential, ±0.05 eV/atom)

### Ca2MgTl
Space group Fm-3m (No. 225), 16 atoms in the conventional cell
Cell: a = 7.700 Å
Ca ×8 at 0.7500 0.2500 0.7500; neighbours 4 Tl at 3.33 Å, 4 Mg at 3.33 Å, 6 Ca at 3.85 Å
Mg ×4 at 0.0000 0.0000 0.0000; neighbours 8 Ca at 3.33 Å
Tl ×4 at 0.5000 0.5000 0.5000; neighbours 8 Ca at 3.33 Å
Volume 114.1 Å³ per formula unit, formation energy -0.320 eV/atom
Same arrangement of atoms: Ca2AgPb, LiSr2Al, Sc2HgIn, BeSc2Ru

---

### Li3Cr2TiO6
Space group C2/m (No. 12), 24 atoms in the conventional cell
Cell: a = 12.745 Å, b = 2.898 Å, c = 5.878 Å, β = 104.05 °
Li ×2 at 0.5000 0.0000 0.5000; neighbours 6 O at 2.09–2.14 Å
Li ×4 at 0.8308 0.0000 0.1715; neighbours 6 O at 2.09–2.16 Å
Ti ×2 at 0.5000 0.0000 0.0000; neighbours 6 O at 2.01–2.04 Å, 2 Ti at 2.90 Å
Cr ×4 at 0.3338 0.5000 0.6643; neighbours 6 O at 1.99–2.01 Å
O ×4 at 0.3378 0.0000 0.9029; neighbours 1 Ti at 2.01 Å, 2 Cr at 2.01 Å, 3 Li at 2.09–2.16 Å
O ×4 at 0.6731 0.0000 0.5707; neighbours 3 Cr at 1.99 Å, 3 Li at 2.11–2.14 Å
O ×4 at 0.5045 0.5000 0.2467; neighbours 1 Cr at 2.00 Å, 2 Ti at 2.04 Å, 3 Li at 2.09–2.15 Å
Volume 105.3 Å³ per formula unit, formation energy -2.554 eV/atom

---

### Na10Y4In4Si5S7O48
Space group P1 (No. 1), 234 atoms in the conventional cell
Cell: a = 9.069 Å, b = 15.663 Å, c = 22.370 Å, α = 89.30 °, β = 89.69 °, γ = 89.86 °
Na: neighbours 6 to 8 O at 2.24–3.05 Å
Y: neighbours 6 to 7 O at 2.10–3.01 Å
In: neighbours 6 O at 1.98–2.40 Å
Si: neighbours 4 O at 1.60–1.67 Å
S: neighbours 4 O at 1.45–1.51 Å
O: neighbours 0 to 1 S at 1.45–1.51 Å, 0 to 1 In at 1.98–2.40 Å, 0 to 3 Na at 2.24–3.05 Å, 0 to 2 Y at 2.10–3.01 Å, 0 to 1 Si at 1.60–1.67 Å
Volume 1059.1 Å³ per formula unit, formation energy -2.407 eV/atom

---

### Cu2Ti3SnP6O24
Space group R3 (No. 146), 108 atoms in the conventional cell
Cell: a = 8.530 Å, c = 21.221 Å
Ti ×3 at 0.3333 0.6667 0.5240; neighbours 6 O at 1.90–1.97 Å
Ti ×3 at 0.0000 0.0000 0.6435; neighbours 6 O at 1.89–1.95 Å
Ti ×3 at 0.0000 0.0000 0.3572; neighbours 6 O at 1.89–1.97 Å
Cu ×3 at 0.3333 0.6667 0.6629; neighbours 6 O at 2.27–2.36 Å
Cu ×3 at 0.0000 0.0000 0.5012; neighbours 6 O at 2.33–2.35 Å
Sn ×3 at 0.6667 0.3333 0.4753; neighbours 6 O at 1.98–2.03 Å
P ×9 at 0.6668 0.6255 0.5839; neighbours 4 O at 1.52 Å
P ×9 at 0.3296 0.3761 0.4167; neighbours 4 O at 1.52 Å
O ×9 at 0.5222 0.8495 0.3582; neighbours 1 P at 1.52 Å, 1 Ti at 1.89 Å
O ×9 at 0.3698 0.8597 0.5832; neighbours 1 P at 1.53 Å, 1 Ti at 1.97 Å, 1 Cu at 2.27 Å
O ×9 at 0.4565 0.1479 0.5238; neighbours 1 P at 1.52 Å, 1 Sn at 1.98 Å
O ×9 at 0.1808 0.0064 0.5859; neighbours 1 P at 1.53 Å, 1 Ti at 1.95 Å, 1 Cu at 2.35 Å
O ×9 at 0.3211 0.4729 0.4761; neighbours 1 P at 1.53 Å, 1 Ti at 1.90 Å
O ×9 at 0.5054 0.3687 0.4136; neighbours 1 P at 1.53 Å, 1 Sn at 2.03 Å, 1 Cu at 2.36 Å
O ×9 at 0.1667 0.1847 0.4175; neighbours 1 P at 1.53 Å, 1 Ti at 1.97 Å, 1 Cu at 2.33 Å
O ×9 at 0.8550 0.3382 0.6419; neighbours 1 P at 1.53 Å, 1 Ti at 1.89 Å
Volume 445.8 Å³ per formula unit, formation energy -2.517 eV/atom
Same arrangement of atoms: CoFe2V3P6O24, Co2Ti3VP6O24, Mn2Fe3SbP6O24, CoMn2V3P6O24

---

### Sr4MgTi3O10
Space group Pm (No. 6), 18 atoms in the conventional cell
Cell: a = 3.907 Å, b = 3.901 Å, c = 16.052 Å, β = 93.85 °
Sr ×1 at 0.3800 0.0000 0.8265; neighbours 12 O at 2.69–2.94 Å
Sr ×1 at 0.4483 0.0000 0.0672; neighbours 6 O at 2.46–3.37 Å
Sr ×1 at 0.7773 0.5000 0.4274; neighbours 9 O at 2.54–2.83 Å
Sr ×1 at 0.3150 0.0000 0.5952; neighbours 9 O at 2.41–2.77 Å
Mg ×1 at 0.0263 0.5000 0.1983; neighbours 3 O at 2.01 Å
Ti ×1 at 0.9164 0.5000 0.9492; neighbours 5 O at 1.86–1.97 Å
Ti ×1 at 0.2693 0.0000 0.3212; neighbours 6 O at 1.78–2.13 Å
Ti ×1 at 0.8449 0.5000 0.7029; neighbours 6 O at 1.87–2.09 Å
O ×1 at 0.8471 0.0000 0.7108; neighbours 2 Ti at 1.95 Å, 4 Sr at 2.69 Å
O ×1 at 0.2621 0.0000 0.4450; neighbours 1 Ti at 1.99 Å, 5 Sr at 2.41–2.83 Å
O ×1 at 0.8120 0.5000 0.5859; neighbours 1 Ti at 1.87 Å, 5 Sr at 2.54–2.77 Å
O ×1 at 0.4170 0.5000 0.9597; neighbours 2 Ti at 1.95–1.97 Å, 4 Sr at 2.60–2.89 Å
O ×1 at 0.9214 0.0000 0.9633; neighbours 2 Ti at 1.96 Å, 4 Sr at 2.56–2.94 Å
O ×1 at 0.8796 0.5000 0.8332; neighbours 2 Ti at 1.86–2.09 Å, 4 Sr at 2.76 Å
O ×1 at 0.1582 0.0000 0.1985; neighbours 1 Ti at 1.99 Å, 2 Mg at 2.02 Å, 2 Sr at 2.46–3.37 Å
O ×1 at 0.3467 0.5000 0.7105; neighbours 2 Ti at 1.96 Å, 4 Sr at 2.69 Å
O ×1 at 0.7270 0.0000 0.3262; neighbours 2 Ti at 1.78–2.13 Å, 2 Sr at 2.54 Å
O ×1 at 0.2180 0.5000 0.3179; neighbours 2 Ti at 1.96 Å, 1 Mg at 2.01 Å, 2 Sr at 2.54–2.71 Å
Volume 244.1 Å³ per formula unit, formation energy -3.156 eV/atom

---

### Mg3Tb4Co2
Space group P2/m (No. 10), 9 atoms in the conventional cell
Cell: a = 7.476 Å, b = 3.697 Å, c = 8.159 Å, β = 109.52 °
Tb ×2 at 0.3953 0.5000 0.1794; neighbours 4 Co at 2.86–2.91 Å, 6 Mg at 3.38–3.51 Å, 6 Tb at 3.62–3.99 Å
Tb ×2 at 0.9046 0.5000 0.2745; neighbours 2 Co at 2.67 Å, 6 Mg at 3.16–3.42 Å, 6 Tb at 3.47–3.99 Å
Mg ×2 at 0.2928 0.0000 0.5022; neighbours 1 Co at 3.07 Å, 1 Mg at 3.11 Å, 8 Tb at 3.27–3.51 Å
Mg ×1 at 0.0000 0.0000 0.0000; neighbours 2 Co at 3.02 Å, 8 Tb at 3.16–3.38 Å
Co ×2 at 0.3493 0.0000 0.8928; neighbours 1 Co at 2.35 Å, 6 Tb at 2.67–2.91 Å, 2 Mg at 3.02–3.07 Å
Volume 212.5 Å³ per formula unit, formation energy -0.144 eV/atom